# Crystal structure (computed, ±3 kJ/mol per atom)

### KMgLaWO6
Space group F-43m (No. 216), 40 atoms in the conventional cell
Cell: a = 7.855 Å
K ×4 at 0.2500 0.2500 0.2500; neighbours 12 O at 2.78 Å
La ×4 at 0.7500 0.7500 0.7500; neighbours 12 O at 2.78 Å
Mg ×4 at 0.0000 0.5000 0.0000; neighbours 6 O at 2.02 Å
W ×4 at 0.0000 0.5000 0.5000; neighbours 6 O at 1.90 Å
O ×24 at 0.0000 0.7424 0.5000; neighbours 1 W at 1.90 Å, 1 Mg at 2.02 Å, 2 K at 2.78 Å, 2 La at 2.78 Å
Volume 121.2 Å³ per formula unit, formation energy -2765 kJ/mol
Same arrangement of atoms: SrInNbVO6, BaCaCeZrO6, SrTiSnNbO6, KNdInSbO6